# Crystal structures (calculated, from a machine-learned potential, ±5 kJ/mol per atom)

Na3BiP2O8
Space group P2_1/c (No. 14), 112 atoms in the conventional cell
Cell: a = 19.750 Å, b = 5.316 Å, c = 13.838 Å, β = 110.38 °
Na ×4 at 0.6978 0.7051 0.4462; neighbours 8 O at 2.31–3.04 Å
Na ×4 at 0.8612 0.7540 0.1687; neighbours 6 O at 2.26–2.51 Å
Na ×4 at 0.6371 0.2485 0.3077; neighbours 6 O at 2.27–2.46 Å
Na ×4 at 0.5343 0.7470 0.1905; neighbours 8 O at 2.31–2.96 Å
Na ×4 at 0.8038 0.2560 0.7510; neighbours 7 O at 2.28–2.71 Å
Na ×4 at 0.9666 0.2509 0.6575; neighbours 8 O at 2.31–2.96 Å
Bi ×4 at 0.3803 0.8094 0.4546; neighbours 8 O at 2.24–2.92 Å
Bi ×4 at 0.8814 0.7970 0.9261; neighbours 8 O at 2.25–2.89 Å
P ×4 at 0.5401 0.7287 0.4177; neighbours 4 O at 1.52–1.57 Å
P ×4 at 0.0386 0.7674 0.6209; neighbours 4 O at 1.52–1.57 Å
P ×4 at 0.2921 0.2754 0.2868; neighbours 4 O at 1.51–1.56 Å
P ×4 at 0.7922 0.2809 0.0058; neighbours 4 O at 1.52–1.56 Å
O ×4 at 0.5873 0.5461 0.9026; neighbours 1 P at 1.57 Å, 1 Bi at 2.24 Å, 4 Na at 2.44–2.96 Å
O ×4 at 0.9700 0.2581 0.4920; neighbours 1 P at 1.52 Å, 1 Na at 2.31 Å, 2 Bi at 2.76–2.89 Å
O ×4 at 0.8063 0.1431 0.9164; neighbours 1 P at 1.54 Å, 1 Bi at 2.34 Å, 2 Na at 2.35–2.97 Å
O ×4 at 0.5814 0.4852 0.4124; neighbours 1 P at 1.55 Å, 1 Bi at 2.33 Å, 3 Na at 2.45–2.57 Å
O ×4 at 0.0831 0.4962 0.1700; neighbours 1 P at 1.55 Å, 1 Bi at 2.31 Å, 3 Na at 2.48–2.60 Å
O ×4 at 0.3075 0.5592 0.3028; neighbours 1 P at 1.54 Å, 2 Na at 2.28–2.39 Å, 1 Bi at 2.48 Å
O ×4 at 0.1602 0.8229 0.8906; neighbours 1 P at 1.52 Å, 3 Na at 2.33–2.39 Å
O ×4 at 0.4691 0.7671 0.8268; neighbours 1 P at 1.52 Å, 4 Na at 2.27–2.74 Å, 1 Bi at 2.92 Å
O ×4 at 0.5322 0.7610 0.5223; neighbours 1 P at 1.52 Å, 1 Na at 2.31 Å, 2 Bi at 2.81 Å
O ×4 at 0.3389 0.3440 0.7329; neighbours 1 P at 1.51 Å, 3 Na at 2.33–2.41 Å
O ×4 at 0.0327 0.2266 0.3593; neighbours 1 P at 1.52 Å, 4 Na at 2.26–2.79 Å, 1 Bi at 2.89 Å
O ×4 at 0.7107 0.2684 0.4874; neighbours 1 P at 1.56 Å, 1 Bi at 2.25 Å, 3 Na at 2.38–3.04 Å
O ×4 at 0.9174 0.4644 0.3188; neighbours 1 P at 1.57 Å, 1 Bi at 2.25 Å, 4 Na at 2.41–2.96 Å
O ×4 at 0.2097 0.2541 0.7251; neighbours 1 P at 1.56 Å, 1 Bi at 2.25 Å, 3 Na at 2.36–2.71 Å
O ×4 at 0.6964 0.8547 0.6086; neighbours 1 P at 1.55 Å, 1 Bi at 2.31 Å, 1 Na at 2.39 Å
O ×4 at 0.1964 0.4342 0.0020; neighbours 1 P at 1.54 Å, 2 Na at 2.31–2.45 Å, 1 Bi at 2.43 Å
Volume 170.2 Å³ per formula unit, formation energy -3179 kJ/mol

CeAuIn
Space group P-62m (No. 189), 9 atoms in the conventional cell
Cell: a = 7.672 Å, c = 4.225 Å
Ce ×3 at 0.0000 0.5866 0.5000; neighbours 5 Au at 3.13–3.17 Å, 6 In at 3.35–3.48 Å, 6 Ce at 4.00–4.23 Å
In ×3 at 0.7517 0.7517 0.0000; neighbours 4 Au at 2.84–2.94 Å, 2 In at 3.30 Å, 6 Ce at 3.35–3.48 Å
Au ×2 at 0.6667 0.3333 0.0000; neighbours 3 In at 2.94 Å, 6 Ce at 3.13 Å
Au ×1 at 0.0000 0.0000 0.5000; neighbours 6 In at 2.84 Å, 3 Ce at 3.17 Å
Volume 71.8 Å³ per formula unit, formation energy -234 kJ/mol

BaCu4As2
Space group R-3m (No. 166), 21 atoms in the conventional cell
Cell: a = 4.199 Å, c = 24.418 Å
Ba ×3 at 0.3333 0.6667 0.6667; neighbours 6 As at 3.26 Å, 8 Cu at 3.50–3.60 Å, 6 Ba at 4.20 Å
Cu ×6 at 0.6667 0.3333 0.7755; neighbours 3 As at 2.47 Å, 7 Cu at 2.57–3.13 Å, 3 Ba at 3.60 Å
Cu ×6 at 0.3333 0.6667 0.8099; neighbours 4 As at 2.46–2.76 Å, 9 Cu at 2.57–3.13 Å, 1 Ba at 3.50 Å
As ×6 at 0.3333 0.6667 0.9105; neighbours 7 Cu at 2.46–2.76 Å, 3 Ba at 3.26 Å
Volume 124.3 Å³ per formula unit, formation energy -312 kJ/mol